# Relaxed crystal structures (computed, ±1.2 kcal/mol per atom)

### Na5Zn2Y2P3S3O24
Space group P1 (No. 1), 117 atoms in the conventional cell
Cell: a = 8.947 Å, b = 8.950 Å, c = 22.315 Å, α = 87.90 °, β = 90.00 °, γ = 60.37 °
Na: neighbours 4 to 8 O at 2.15–3.02 Å
Y: neighbours 6 to 8 O at 2.14–2.73 Å
Zn: neighbours 4 to 6 O at 1.90–2.32 Å
P: neighbours 4 O at 1.51–1.56 Å
S: neighbours 4 O at 1.43–1.50 Å
O: neighbours 0 to 1 P at 1.51–1.56 Å, 0 to 1 Zn at 1.90–2.32 Å, 0 to 1 S at 1.43–1.50 Å, 0 to 3 Na at 2.15–3.02 Å, 0 to 1 Y at 2.14–2.73 Å
Volume 517.3 Å³ per formula unit, formation energy -2191 kcal/mol

### Zr3Ir
Space group I-42m (No. 121), 32 atoms in the conventional cell
Cell: a = 10.750 Å, c = 5.655 Å
Zr ×8 at 0.7940 0.2060 0.7463; neighbours 4 Ir at 2.78–3.47 Å, 11 Zr at 3.02–3.51 Å
Zr ×8 at 0.6456 0.0000 0.0000; neighbours 4 Ir at 2.73–2.91 Å, 11 Zr at 3.08–3.59 Å
Zr ×8 at 0.4046 0.5954 0.7394; neighbours 2 Ir at 2.77 Å, 12 Zr at 2.90–3.59 Å
Ir ×8 at 0.2921 0.0000 0.5000; neighbours 10 Zr at 2.73–3.47 Å
Volume 81.7 Å³ per formula unit, formation energy -47 kcal/mol

### Na2CdS2O8
Space group C2/c (No. 15), 52 atoms in the conventional cell
Cell: a = 9.968 Å, b = 8.157 Å, c = 8.575 Å, β = 114.17 °
Na ×8 at 0.8630 0.5555 0.0637; neighbours 8 O at 2.32–3.01 Å
Cd ×4 at 0.0000 0.0664 0.2500; neighbours 6 O at 2.23–2.38 Å
S ×8 at 0.1896 0.7872 0.1880; neighbours 4 O at 1.47–1.49 Å
O ×8 at 0.8505 0.2711 0.2481; neighbours 1 S at 1.48 Å, 1 Cd at 2.23 Å, 2 Na at 2.84–3.01 Å
O ×8 at 0.3635 0.5893 0.9488; neighbours 1 S at 1.47 Å, 1 Cd at 2.38 Å, 1 Na at 2.51 Å
O ×8 at 0.3413 0.6524 0.6664; neighbours 1 S at 1.49 Å, 1 Cd at 2.30 Å, 2 Na at 2.32–2.58 Å
O ×8 at 0.8845 0.6286 0.3665; neighbours 1 S at 1.47 Å, 3 Na at 2.34–2.59 Å
Volume 159.0 Å³ per formula unit, formation energy -565 kcal/mol


# Relaxed crystal structures (±0.7 kcal/mol per atom)

KCuHfF7
Space group Cmcm (No. 63), 80 atoms in the conventional cell
Cell: a = 8.244 Å, b = 12.681 Å, c = 9.997 Å
K ×8 at 0.2619 0.1003 0.7500
Hf ×8 at 0.5000 0.6338 0.0687
Cu ×8 at 0.5000 0.1349 0.4291
F ×8 at 0.5000 0.2069 0.6115
F ×8 at 0.1401 0.1342 0.2500
F ×16 at 0.7675 0.8731 0.9866
F ×8 at 0.5000 0.2790 0.3857
F ×8 at 0.5000 0.4745 0.3873
F ×4 at 0.5000 0.0793 0.2500
F ×4 at 0.5000 0.0000 0.5000
Volume 130.6 Å³ per formula unit, formation energy -747 kcal/mol

Ge2N2O
Space group Cc (No. 9), 20 atoms in the conventional cell
Cell: a = 5.327 Å, b = 9.670 Å, c = 5.296 Å, β = 108.63 °
Ge ×4 at 0.0770 0.7433 0.4929
Ge ×4 at 0.5864 0.9168 0.4974
N ×4 at 0.0141 0.5786 0.6373
N ×4 at 0.4353 0.7756 0.6284
O ×4 at 0.4289 0.6232 0.1189
Volume 64.6 Å³ per formula unit, formation energy -73 kcal/mol